Relaxed crystal structures (computed, machine-learned potential, ±0.03 eV per atom)

Li4Co3O7
Space group C2/m (No. 12), 56 atoms in the conventional cell
Cell: a = 9.462 Å, b = 2.796 Å, c = 16.823 Å, β = 95.59 °
Li ×4 at 0.2056 0.5000 0.9330
Li ×4 at 0.3630 0.5000 0.2139
Li ×4 at 0.4307 0.0000 0.3569
Li ×2 at 0.5000 0.5000 0.5000
Li ×2 at 0.0000 0.0000 0.0000
Co ×4 at 0.4225 0.0000 0.8599
Co ×4 at 0.1459 0.0000 0.2860
Co ×4 at 0.2154 0.5000 0.4287
O ×4 at 0.2964 0.5000 0.8188
O ×4 at 0.3550 0.0000 0.9545
O ×4 at 0.4500 0.5000 0.1127
O ×4 at 0.0193 0.5000 0.2493
O ×4 at 0.0878 0.0000 0.3919
O ×4 at 0.1570 0.5000 0.5344
O ×4 at 0.2262 0.0000 0.6768
Volume 110.7 Å³ per formula unit, formation energy -24.23 eV per formula unit

Li2CoO3
Space group C2 (No. 5), 24 atoms in the conventional cell
Cell: a = 14.595 Å, b = 2.797 Å, c = 4.923 Å, β = 108.26 °
Li ×4 at 0.3352 0.9935 0.5084
Li ×2 at 0.0000 0.9988 0.5000
Li ×2 at 0.5000 0.0053 0.0000
Co ×4 at 0.1633 0.0042 0.0015
O ×4 at 0.4064 0.9969 0.2262
O ×4 at 0.0918 0.9967 0.2338
O ×4 at 0.2447 0.5061 0.2114
Volume 47.7 Å³ per formula unit, formation energy -10.07 eV per formula unit

LiCo8O9
Space group P1 (No. 1), 18 atoms in the conventional cell
Cell: a = 5.122 Å, b = 5.138 Å, c = 6.616 Å, α = 75.03 °, β = 82.72 °, γ = 80.65 °
Li ×1 at 0.9917 0.0154 0.9998
Co ×1 at 0.2226 0.1075 0.5580
Co ×1 at 0.1074 0.5550 0.7822
Co ×1 at 0.4449 0.2194 0.1104
Co ×1 at 0.3325 0.6707 0.3288
Co ×1 at 0.5547 0.7808 0.8916
Co ×1 at 0.6676 0.3287 0.6724
Co ×1 at 0.7822 0.8902 0.4395
Co ×1 at 0.8913 0.4438 0.2189
O ×1 at 0.1351 0.0644 0.2688
O ×1 at 0.3413 0.1723 0.8481
O ×1 at 0.4449 0.7194 0.6116
O ×1 at 0.2377 0.5746 0.0607
O ×1 at 0.5496 0.2750 0.3709
O ×1 at 0.7540 0.3865 0.9569
O ×1 at 0.6553 0.8560 0.1651
O ×1 at 0.9975 0.4968 0.5009
O ×1 at 0.8897 0.9436 0.7153
Volume 165.3 Å³ per formula unit, formation energy -23.25 eV per formula unit

Li2CoO3
Space group C2/m (No. 12), 24 atoms in the conventional cell
Cell: a = 4.872 Å, b = 8.354 Å, c = 4.947 Å, β = 109.73 °
Li ×2 at 0.0000 0.5000 0.0000
Li ×2 at 0.0000 0.0000 0.5000
Li ×4 at 0.0000 0.1591 0.0000
Co ×4 at 0.0000 0.3298 0.5000
O ×4 at 0.7185 0.0000 0.7264
O ×8 at 0.7519 0.6812 0.7239
Volume 47.4 Å³ per formula unit, formation energy -10.30 eV per formula unit

Li7Co2O6
Space group P-4n2 (No. 118), 30 atoms in the conventional cell
Cell: a = 8.663 Å, c = 3.626 Å
Li ×2 at 0.0000 0.0000 0.5000
Li ×8 at 0.8243 0.1086 0.2124
Li ×4 at 0.6610 0.1610 0.7500
Co ×4 at 0.8839 0.3839 0.7500
O ×4 at 0.6016 0.1016 0.2500
O ×8 at 0.1696 0.1143 0.2762
Volume 136.0 Å³ per formula unit, formation energy -26.57 eV per formula unit

Li7Co2O6
Space group C2/c (No. 15), 60 atoms in the conventional cell
Cell: a = 11.746 Å, b = 5.059 Å, c = 9.917 Å, β = 104.97 °
Li ×8 at 0.0630 0.3997 0.1702
Li ×8 at 0.1678 0.6193 0.4042
Li ×8 at 0.2238 0.0550 0.2906
Li ×4 at 0.0000 0.9573 0.2500
Co ×8 at 0.1060 0.9027 0.0314
O ×8 at 0.1004 0.2546 0.3680
O ×8 at 0.1199 0.7468 0.2042
O ×8 at 0.1667 0.2273 0.0824
Volume 142.3 Å³ per formula unit, formation energy -26.72 eV per formula unit

Li17Co3O12
Space group P1 (No. 1), 64 atoms in the conventional cell
Cell: a = 6.472 Å, b = 7.933 Å, c = 11.247 Å, α = 89.89 °, β = 89.90 °, γ = 89.93 °
Li: neighbours 4 O at 1.83–2.17 Å
Co: neighbours 4 O at 1.84–2.02 Å
O: neighbours 5 to 6 Li at 1.83–2.17 Å, 1 Co at 1.84–2.02 Å
Volume 288.7 Å³ per formula unit, formation energy -61.04 eV per formula unit

Li7Co5O12
Space group P-1 (No. 2), 24 atoms in the conventional cell
Cell: a = 5.604 Å, b = 6.294 Å, c = 6.308 Å, α = 96.55 °, β = 102.82 °, γ = 116.39 °
Li ×2 at 0.2514 0.5041 0.0006
Li ×2 at 0.7440 0.1653 0.6732
Li ×2 at 0.7411 0.8355 0.3235
Li ×1 at 0.5000 0.0000 0.0000
Co ×1 at 0.0000 0.0000 0.0000
Co ×2 at 0.5005 0.6714 0.6688
Co ×2 at 0.9962 0.3298 0.3320
O ×2 at 0.8896 0.2402 0.0176
O ×2 at 0.3598 0.8903 0.6615
O ×2 at 0.3706 0.5645 0.3485
O ×2 at 0.8722 0.9031 0.6806
O ×2 at 0.3593 0.2402 0.0176
O ×2 at 0.8671 0.5629 0.3463
Volume 188.5 Å³ per formula unit, formation energy -41.76 eV per formula unit